# Relaxed crystal structure (calculated, ±0.7 kcal/mol per atom)

### RbMg14BiO16
Space group Pm (No. 6), 32 atoms in the conventional cell
Cell: a = 4.119 Å, b = 8.211 Å, c = 11.297 Å, β = 94.37 °
Rb ×1; neighbours 5 O at 2.67–3.09 Å
Mg ×1; neighbours 6 O at 1.99–2.27 Å
Mg ×1; neighbours 6 O at 2.02–2.19 Å
Mg ×2; neighbours 5 O at 1.93–2.21 Å
Mg ×2; neighbours 6 O at 2.05–2.22 Å
Mg ×1; neighbours 5 O at 2.02–2.07 Å
Mg ×1; neighbours 5 O at 2.06 Å
Mg ×1; neighbours 6 O at 2.07–2.27 Å
Mg ×1; neighbours 6 O at 2.04–2.38 Å
Mg ×2; neighbours 5 O at 2.05–2.06 Å
Mg ×2; neighbours 6 O at 2.06–2.22 Å
Bi ×1; neighbours 4 O at 2.09–2.23 Å
O ×1; neighbours 5 Mg at 2.06–2.27 Å, 1 Rb at 3.09 Å
O ×1; neighbours 5 Mg at 2.05–2.19 Å
O ×1; neighbours 5 Mg at 1.99–2.07 Å
O ×1; neighbours 5 Mg at 2.02–2.06 Å
O ×2; neighbours 5 Mg at 2.05–2.22 Å
O ×2; neighbours 6 Mg at 2.01–2.15 Å
O ×1; neighbours 3 Mg at 1.93–2.11 Å, 2 Rb at 2.67–2.69 Å
O ×1; neighbours 3 Mg at 2.21–2.38 Å, 2 Bi at 2.23 Å
O ×1; neighbours 6 Mg at 2.02–2.27 Å
O ×1; neighbours 6 Mg at 2.06–2.17 Å
O ×2; neighbours 1 Bi at 2.09 Å, 3 Mg at 2.10–2.22 Å, 1 Rb at 2.82 Å
O ×2; neighbours 6 Mg at 2.05–2.20 Å
Volume 381.0 Å³ per formula unit, formation energy -2039 kcal/mol